## HfMGe in Pnma (No. 62): M = Co, Rh and Ir (calculated, machine-learned potential, ±0.05 eV/atom)

{"compound": "HfCoGe", "a (Å)": "6.445", "b (Å)": "3.886", "c (Å)": "7.202", "M–Ge distance (Å)": "2.38", "energy of formation (eV/atom)": "-0.774"}
{"compound": "HfRhGe", "a (Å)": "6.511", "b (Å)": "3.960", "c (Å)": "7.501", "M–Ge distance (Å)": "2.47", "energy of formation (eV/atom)": "-0.986"}
{"compound": "HfIrGe", "a (Å)": "6.482", "b (Å)": "4.001", "c (Å)": "7.501", "M–Ge distance (Å)": "2.48", "energy of formation (eV/atom)": "-0.928"}

---

## Relaxed crystal structures

### Na5Hf2Si3Ge2P3O24
Space group P1 (No. 1), 117 atoms in the conventional cell
Cell: a = 8.675 Å, b = 8.681 Å, c = 21.863 Å, α = 89.77 °, β = 89.85 °, γ = 60.29 °
Na: neighbours 6 to 9 O at 2.27–2.99 Å
Hf: neighbours 6 O at 1.96–2.18 Å
Si: neighbours 4 O at 1.59–1.66 Å
Ge: neighbours 6 O at 1.79–2.13 Å
P: neighbours 4 O at 1.51–1.55 Å
O: neighbours 0 to 1 P at 1.51–1.55 Å, 0 to 1 Ge at 1.79–2.13 Å, 0 to 3 Na at 2.27–2.99 Å, 0 to 1 Si at 1.59–1.66 Å, 0 to 1 Hf at 1.96–2.18 Å
Volume 476.7 Å³ per formula unit, formation energy -2.770 eV/atom

### Na7Al12H6Si12ClO48
Space group P1 (No. 1), 86 atoms in the conventional cell
Cell: a = 8.371 Å, b = 8.568 Å, c = 17.383 Å, α = 96.05 °, β = 93.37 °, γ = 95.77 °
Na: neighbours 4 to 6 O at 2.21–3.05 Å, 0 to 1 Cl at 2.53–2.77 Å
Al: neighbours 4 O at 1.69–1.90 Å
Si: neighbours 4 O at 1.57–1.74 Å
H: neighbours 1 O at 0.98–1.03 Å
Cl: neighbours 3 Na at 2.53–2.77 Å
O: neighbours 0 to 1 H at 0.98–1.03 Å, 1 Si at 1.57–1.74 Å, 1 Al at 1.69–1.90 Å, 0 to 2 Na at 2.21–3.05 Å
Volume 1230.6 Å³ per formula unit, formation energy -2.885 eV/atom

### Sr2LuNbO6
Space group P2_1/c (No. 14), 20 atoms in the conventional cell
Cell: a = 5.749 Å, b = 5.803 Å, c = 9.964 Å, β = 125.10 °
Sr ×4 at 0.7567 0.4669 0.7498; neighbours 10 O at 2.51–3.28 Å
Lu ×2 at 0.5000 0.0000 0.5000; neighbours 6 O at 2.19 Å
Nb ×2 at 0.0000 0.5000 0.5000; neighbours 6 O at 1.99 Å
O ×4 at 0.8413 0.2249 0.5406; neighbours 1 Nb at 1.99 Å, 1 Lu at 2.19 Å, 3 Sr at 2.53–2.87 Å
O ×4 at 0.2361 0.2012 0.9619; neighbours 1 Nb at 1.99 Å, 1 Lu at 2.19 Å, 3 Sr at 2.53–2.87 Å
O ×4 at 0.6881 0.0196 0.7627; neighbours 1 Nb at 1.99 Å, 1 Lu at 2.19 Å, 4 Sr at 2.51–3.28 Å
Volume 136.0 Å³ per formula unit, formation energy -3.454 eV/atom

### K3MgSbS4
Space group Fmm2 (No. 42), 36 atoms in the conventional cell
Cell: a = 9.271 Å, b = 12.046 Å, c = 10.411 Å
K ×4 at 0.0000 0.5000 0.8629; neighbours 4 S at 3.04–3.93 Å
K ×8 at 0.7500 0.7500 0.5670; neighbours 4 S at 3.04–3.20 Å
Mg ×4 at 0.5000 0.0000 0.2253; neighbours 4 S at 2.40–2.49 Å
Sb ×4 at 0.5000 0.0000 0.5393; neighbours 4 S at 2.43–2.75 Å
S ×8 at 0.5000 0.6525 0.8873; neighbours 1 Sb at 2.43 Å, 1 Mg at 2.49 Å, 2 K at 3.20 Å
S ×8 at 0.7088 0.0000 0.0884; neighbours 1 Mg at 2.40 Å, 1 Sb at 2.75 Å, 4 K at 3.04–3.93 Å
Volume 290.7 Å³ per formula unit, formation energy -1.082 eV/atom